## Crystal structures (calculated, ±0.05 eV/atom)

### LiCrP5O15
Space group P2_1 (No. 4), 88 atoms in the conventional cell
Cell: a = 8.532 Å, b = 13.348 Å, c = 10.076 Å, β = 101.28 °
Li ×2 at 0.4045 0.4127 0.9837
Li ×2 at 0.6664 0.5936 0.6061
Cr ×2 at 0.0092 0.9861 0.7449
Cr ×2 at 0.9811 0.0006 0.2380
P ×2 at 0.0161 0.8531 0.4854
P ×2 at 0.4719 0.2608 0.2225
P ×2 at 0.9853 0.1324 0.5017
P ×2 at 0.5027 0.7511 0.2957
P ×2 at 0.9829 0.1384 0.9858
P ×2 at 0.6721 0.0909 0.3301
P ×2 at 0.3098 0.5752 0.1882
P ×2 at 0.3125 0.9266 0.6391
P ×2 at 0.0042 0.3549 0.0048
P ×2 at 0.3047 0.9163 0.1639
O ×2 at 0.9454 0.7458 0.0298
O ×2 at 0.0312 0.3684 0.1555
O ×2 at 0.7944 0.0199 0.7304
O ×2 at 0.9849 0.1222 0.1316
O ×2 at 0.7913 0.4844 0.7649
O ×2 at 0.5594 0.7927 0.9196
O ×2 at 0.0663 0.0633 0.9133
O ×2 at 0.8197 0.3574 0.9501
O ×2 at 0.6328 0.1922 0.2488
O ×2 at 0.5922 0.0179 0.8871
O ×2 at 0.9640 0.6059 0.3507
O ×2 at 0.0588 0.4208 0.4262
O ×2 at 0.1950 0.6524 0.0938
O ×2 at 0.5407 0.3601 0.3120
O ×2 at 0.2022 0.8496 0.5382
O ×2 at 0.9625 0.7440 0.5121
O ×2 at 0.4355 0.9546 0.1059
O ×2 at 0.9391 0.5747 0.5957
O ×2 at 0.9067 0.9249 0.0694
O ×2 at 0.6155 0.7581 0.1990
O ×2 at 0.2164 0.9456 0.7536
O ×2 at 0.1999 0.6316 0.5378
O ×2 at 0.3502 0.2149 0.2876
O ×2 at 0.5388 0.0467 0.3801
O ×2 at 0.7639 0.0262 0.2506
O ×2 at 0.4099 0.6496 0.2939
O ×2 at 0.9796 0.8737 0.3379
O ×2 at 0.3585 0.8262 0.2683
O ×2 at 0.6532 0.5178 0.4289
O ×2 at 0.6099 0.7659 0.4309
Volume 281.4 Å³ per formula unit, formation energy -2.317 eV/atom

### PbIO
Space group Pnma (No. 62), 12 atoms in the conventional cell
Cell: a = 8.345 Å, b = 3.361 Å, c = 11.193 Å
Pb ×4 at 0.6646 0.7500 0.5563
I ×4 at 0.9694 0.7500 0.3298
O ×4 at 0.3931 0.7500 0.5614
Volume 78.5 Å³ per formula unit, formation energy -0.526 eV/atom

### Cu2NbV3P6O24
Space group P1 (No. 1), 36 atoms in the conventional cell
Cell: a = 8.545 Å, b = 8.548 Å, c = 8.616 Å, α = 89.72 °, β = 60.35 °, γ = 60.07 °
Nb ×1 at 0.2752 0.8663 0.5793
V ×1 at 0.2786 0.3558 0.0762
V ×1 at 0.7078 0.1484 0.4245
V ×1 at 0.7108 0.6395 0.9280
Cu ×1 at 0.0757 0.8827 0.0239
Cu ×1 at 0.0389 0.5809 0.5033
P ×1 at 0.2150 0.0362 0.2380
P ×1 at 0.5016 0.4586 0.2455
P ×1 at 0.7910 0.7450 0.2453
P ×1 at 0.2071 0.2621 0.7506
P ×1 at 0.5046 0.5306 0.7522
P ×1 at 0.7718 0.9687 0.7537
O ×1 at 0.6193 0.4979 0.0669
O ×1 at 0.7913 0.6953 0.0755
O ×1 at 0.4289 0.8724 0.0655
O ×1 at 0.0279 0.0467 0.2475
O ×1 at 0.2104 0.0014 0.4166
O ×1 at 0.1942 0.2241 0.2352
O ×1 at 0.6658 0.2774 0.2493
O ×1 at 0.3209 0.4480 0.2562
O ×1 at 0.4089 0.2230 0.5726
O ×1 at 0.9815 0.5795 0.2427
O ×1 at 0.1971 0.0858 0.7379
O ×1 at 0.6354 0.3775 0.5725
O ×1 at 0.3742 0.6305 0.4205
O ×1 at 0.8028 0.9167 0.2446
O ×1 at 0.0076 0.4271 0.7630
O ×1 at 0.5775 0.7933 0.4278
O ×1 at 0.6514 0.5724 0.7658
O ×1 at 0.3236 0.7237 0.7580
O ×1 at 0.8048 0.7735 0.7545
O ×1 at 0.7794 0.0015 0.5794
O ×1 at 0.9755 0.9415 0.7346
O ×1 at 0.5721 0.1264 0.9365
O ×1 at 0.1995 0.2965 0.9274
O ×1 at 0.3717 0.4930 0.9292
Volume 448.9 Å³ per formula unit, formation energy -2.383 eV/atom

### K3YV2O8
Space group P-3m1 (No. 164), 14 atoms in the conventional cell
Cell: a = 5.901 Å, c = 7.489 Å
K ×2 at 0.3333 0.6667 0.1785
K ×1 at 0.0000 0.0000 0.5000
Y ×1 at 0.0000 0.0000 0.0000
V ×2 at 0.3333 0.6667 0.7376
O ×2 at 0.3333 0.6667 0.5179
O ×6 at 0.1744 0.8256 0.8199
Volume 225.9 Å³ per formula unit, formation energy -2.743 eV/atom

### NaRh2H9C5O12
Space group P2_1/c (No. 14), 116 atoms in the conventional cell
Cell: a = 6.622 Å, b = 10.914 Å, c = 17.712 Å, β = 109.51 °
Na ×4 at 0.7154 0.0087 0.4067
H ×4 at 0.5459 0.1696 0.5017
H ×4 at 0.6830 0.3843 0.1557
H ×4 at 0.7696 0.5010 0.1229
H ×4 at 0.7743 0.2233 0.5181
H ×4 at 0.1384 0.7046 0.2230
H ×4 at 0.8491 0.9126 0.2412
H ×4 at 0.9672 0.7337 0.5625
H ×4 at 0.5643 0.3487 0.4113
H ×4 at 0.2781 0.5547 0.4289
Rh ×4 at 0.7070 0.6874 0.3840
Rh ×4 at 0.7103 0.5736 0.2695
C ×4 at 0.3064 0.6829 0.2543
C ×4 at 0.1104 0.5777 0.3980
C ×4 at 0.8082 0.8292 0.2668
C ×4 at 0.6068 0.4326 0.3864
C ×4 at 0.8771 0.8200 0.5461
O ×4 at 0.3904 0.7249 0.3247
O ×4 at 0.3973 0.6163 0.2175
O ×4 at 0.0230 0.6471 0.4355
O ×4 at 0.0237 0.5335 0.3291
O ×4 at 0.7113 0.8175 0.4835
O ×4 at 0.9447 0.9120 0.5883
O ×4 at 0.7914 0.7327 0.2262
O ×4 at 0.6301 0.4218 0.3188
O ×4 at 0.7860 0.8393 0.3348
O ×4 at 0.6265 0.5290 0.4277
O ×4 at 0.6737 0.4729 0.1512
O ×4 at 0.6735 0.1638 0.4864
Volume 301.7 Å³ per formula unit, formation energy -1.040 eV/atom

### SrCO3
Space group R-3c (No. 167), 30 atoms in the conventional cell
Cell: a = 5.179 Å, c = 18.350 Å
Sr ×6 at 0.3333 0.6667 0.6667
C ×6 at 0.6667 0.3333 0.5833
O ×18 at 0.5814 0.9147 0.4167
Volume 71.0 Å³ per formula unit, formation energy -2.508 eV/atom

## Crystal structure (±0.7 kcal/mol per atom)

### Na2Y2Al2SiS5O24
Space group P1 (No. 1), 108 atoms in the conventional cell
Cell: a = 8.233 Å, b = 8.363 Å, c = 22.919 Å, α = 89.80 °, β = 89.64 °, γ = 60.69 °
Na: neighbours 5 to 7 O at 2.12–2.97 Å
Y: neighbours 6 to 7 O at 2.03–2.61 Å
Al: neighbours 5 to 6 O at 1.72–2.11 Å
Si: neighbours 4 O at 1.59–1.69 Å
S: neighbours 4 O at 1.42–1.49 Å
O: neighbours 0 to 1 Si at 1.59–1.69 Å, 0 to 2 Y at 2.03–2.61 Å, 0 to 1 Na at 2.12–2.97 Å, 0 to 1 S at 1.42–1.49 Å, 0 to 1 Al at 1.72–2.11 Å
Volume 458.7 Å³ per formula unit, formation energy -2001 kcal/mol